## Crystal structures (computed, ±1.2 kcal/mol per atom)

Ti3NiAl2C
Space group Fd-3m (No. 227), 112 atoms in the conventional cell, origin choice 2
Cell: a = 11.413 Å
Ti ×48 at 0.1250 0.1250 0.3143; neighbours 2 C at 2.15 Å, 4 Al at 2.71–2.92 Å, 2 Ni at 2.93 Å, 8 Ti at 3.02–3.05 Å
Al ×32 at 0.9579 0.2921 0.9579; neighbours 3 Ni at 2.47 Å, 3 Al at 2.68 Å, 6 Ti at 2.71–2.92 Å
Ni ×16 at 0.2500 0.5000 0.2500; neighbours 6 Al at 2.47 Å, 6 Ti at 2.93 Å
C ×16 at 0.2500 0.0000 0.2500; neighbours 6 Ti at 2.15 Å
Volume 92.9 Å³ per formula unit, formation energy -114 kcal/mol

Al6CO7
Space group R3m (No. 160), 42 atoms in the conventional cell
Cell: a = 3.015 Å, c = 55.071 Å
Al ×3 at 0.0000 0.0000 0.0031; neighbours 6 O at 1.85–2.14 Å
Al ×3 at 0.3333 0.6667 0.1641; neighbours 6 O at 1.90–2.05 Å
Al ×3 at 0.3333 0.6667 0.2830; neighbours 4 O at 1.70–1.83 Å
Al ×3 at 0.0000 0.0000 0.1131; neighbours 3 C at 1.84 Å, 1 O at 2.04 Å
Al ×3 at 0.6667 0.3333 0.2161; neighbours 4 O at 1.77–1.80 Å
Al ×3 at 0.3333 0.6667 0.0675; neighbours 3 O at 1.82 Å, 1 C at 1.93 Å
C ×3 at 0.3333 0.6667 0.1024; neighbours 4 Al at 1.84–1.93 Å
O ×3 at 0.3333 0.6667 0.3138; neighbours 4 Al at 1.70–2.14 Å
O ×3 at 0.0000 0.0000 0.1501; neighbours 4 Al at 1.90–2.04 Å
O ×3 at 0.6667 0.3333 0.1839; neighbours 4 Al at 1.77–2.05 Å
O ×3 at 0.3333 0.6667 0.0146; neighbours 3 Al at 1.85 Å
O ×3 at 0.3333 0.6667 0.2246; neighbours 3 Al at 1.80 Å
O ×3 at 0.0000 0.0000 0.0577; neighbours 3 Al at 1.82 Å
O ×3 at 0.6667 0.3333 0.2729; neighbours 3 Al at 1.83 Å
Volume 144.5 Å³ per formula unit, formation energy -858 kcal/mol

Al4CO4
Space group Cmc2_1 (No. 36), 36 atoms in the conventional cell
Cell: a = 5.723 Å, b = 8.514 Å, c = 9.071 Å
Al ×8 at 0.7287 0.1645 0.5006; neighbours 3 O at 1.79–1.84 Å, 1 C at 1.89 Å
Al ×4 at 0.5000 0.1009 0.7905; neighbours 3 O at 1.74–1.82 Å, 1 C at 1.93 Å
Al ×4 at 0.5000 0.4385 0.7101; neighbours 3 O at 1.80 Å, 1 C at 1.95 Å
C ×4 at 0.5000 0.3046 0.8848; neighbours 4 Al at 1.89–1.95 Å
O ×8 at 0.7550 0.0654 0.6762; neighbours 3 Al at 1.80–1.82 Å
O ×4 at 0.5000 0.9416 0.9110; neighbours 3 Al at 1.74–1.79 Å
O ×4 at 0.5000 0.6949 0.0549; neighbours 3 Al at 1.81–1.84 Å
Volume 110.5 Å³ per formula unit, formation energy -549 kcal/mol